Mixtures of solids and their lowest-energy products at 0 K (calculated, from a machine-learned potential)

DyBr3 + 3 Li → Dy + 3 LiBr   −2.57 ± 0.14 eV
AsF3 + CuF2: no products of lower energy found


Sr3N2 + 2 Y = 3 Sr + 2 YN   -109 ± 14 kcal/mol
ZrTe2 + La2Te3: no products of lower energy found
Rb2Se + Ir: no products of lower energy found
7 Sb2O3 + 21 Ni = 9 NiO + 10 NiSb + 2 NiSb2O6   -146 ± 18 kcal/mol
AcI3 + ErI3: no products of lower energy found
GeS + 2 Na = Ge + Na2S   -75 ± 3 kcal/mol


6 P2Se5 + 15 Mo = 2 MoP4 + 13 MoSe2 + 4 PSe   −3164 ± 150 kJ/mol
GeSe + Eu = Ge + EuSe   −410 ± 11 kJ/mol
Sm2Se3 + TiSe2: no products of lower energy found
2 WBr6 + 3 Th = 2 W + 3 ThBr4   −2245 ± 30 kJ/mol
CeBr3 + Th: no products of lower energy found
TbI3 + Ac = Tb + AcI3   −61 ± 10 kJ/mol
GdN + BN: no products of lower energy found
2 CsF + Eu = 2 Cs + EuF2   −95 ± 10 kJ/mol


TiTe2 + MgTe: no products of lower energy found

CrTe3 + Bi2Te3: no products of lower energy found

TlBr + GaBr3 -> TlGaBr4
Formation energies (eV): TlBr -1.71; GaBr3 -3.87; TlGaBr4 -6.04.
ΔE = 1×(-6.04) − 1×(-1.71) − 1×(-3.87) = -0.46 ± 0.04 eV


4 AsCl3 + 3 Hf = 4 As + 3 HfCl4   -17.68 ± 0.4 eV
Na2Se + 2 GeSe2 = Na2Ge2Se5   -0.79 ± 0.3 eV


GaBr3 + PBr5: no products of lower energy found
Sc2O3 + Tl2O3: no products of lower energy found
Dy2Te3 + HgTe: no products of lower energy found
Ce2Te3 + Tl: no products of lower energy found
AlI3 + Tb ⟶ Al + TbI3   -277 ± 10 kJ/mol
MnCl2 + YbCl3: no products of lower energy found